## Crystal structure (calculated, machine-learned potential, ±0.05 eV/atom)

### Lu2Ni2Ga
Space group Immm (No. 71), 10 atoms in the conventional cell
Cell: a = 4.106 Å, b = 5.262 Å, c = 8.073 Å
Lu ×4 at 0.5000 0.5000 0.7987
Ga ×2 at 0.5000 0.0000 0.0000
Ni ×4 at 0.0000 0.7321 0.0000
Volume 87.2 Å³ per formula unit, formation energy -0.619 eV/atom